# Relaxed crystal structures (computed, ±5 kJ/mol per atom)

Re3O8
Space group Cm (No. 8), 22 atoms in the conventional cell
Cell: a = 9.389 Å, b = 5.631 Å, c = 4.717 Å, β = 92.92 °
Re ×2 at 0.9923 0.0000 0.0040
Re ×4 at 0.2512 0.7737 0.4991
O ×2 at 0.8436 0.0000 0.2887
O ×4 at 0.6015 0.7180 0.2227
O ×2 at 0.3595 0.0000 0.2925
O ×4 at 0.3963 0.7340 0.7905
O ×2 at 0.6633 0.0000 0.6578
O ×2 at 0.1433 0.0000 0.7323
Volume 124.5 Å³ per formula unit, formation energy -1560 kJ/mol

TlMgV4O10
Space group Cm (No. 8), 32 atoms in the conventional cell
Cell: a = 12.125 Å, b = 3.765 Å, c = 9.429 Å, β = 115.43 °
Mg ×2 at 0.5031 0.0000 0.4201
Tl ×2 at 0.7589 0.5000 0.5665
V ×2 at 0.4680 0.5000 0.1482
V ×2 at 0.4973 0.5000 0.8451
V ×2 at 0.2693 0.0000 0.1481
V ×2 at 0.6896 0.0000 0.8471
O ×2 at 0.6311 0.0000 0.6506
O ×2 at 0.3203 0.0000 0.3426
O ×2 at 0.2817 0.5000 0.0971
O ×2 at 0.6801 0.5000 0.8935
O ×2 at 0.8707 0.0000 0.8893
O ×2 at 0.4315 0.0000 0.1559
O ×2 at 0.5388 0.0000 0.8705
O ×2 at 0.0923 0.0000 0.1060
O ×2 at 0.5299 0.5000 0.3655
O ×2 at 0.4389 0.5000 0.6541
Volume 194.4 Å³ per formula unit, formation energy -3665 kJ/mol

CaPtAs
Space group I4_1md (No. 109), 36 atoms in the conventional cell
Cell: a = 4.164 Å, c = 43.742 Å
Ca ×4 at 0.5000 0.0000 0.4993
Ca ×4 at 0.0000 0.5000 0.1659
Ca ×4 at 0.5000 0.0000 0.3329
As ×4 at 0.5000 0.0000 0.1936
As ×4 at 0.0000 0.0000 0.2772
As ×4 at 0.0000 0.0000 0.1101
Pt ×4 at 0.0000 0.0000 0.3881
Pt ×4 at 0.0000 0.5000 0.4722
Pt ×4 at 0.0000 0.0000 0.0547
Volume 63.2 Å³ per formula unit, formation energy -289 kJ/mol

BaTeO4
Space group P2_1/c (No. 14), 24 atoms in the conventional cell
Cell: a = 6.096 Å, b = 7.706 Å, c = 8.970 Å, β = 91.25 °
Ba ×4 at 0.8256 0.3282 0.1928
Te ×4 at 0.7076 0.6883 0.5457
O ×4 at 0.9269 0.8467 0.5685
O ×4 at 0.7349 0.6122 0.3560
O ×4 at 0.7740 0.5221 0.6822
O ×4 at 0.5655 0.2224 0.4351
Volume 105.3 Å³ per formula unit, formation energy -1118 kJ/mol

MgFe2O2F2
Space group Pmm2 (No. 25), 7 atoms in the conventional cell
Cell: a = 3.110 Å, b = 3.871 Å, c = 6.443 Å
Mg ×1 at 0.5000 0.0000 0.6040
Fe ×1 at 0.5000 0.0000 0.1325
Fe ×1 at 0.0000 0.5000 0.8834
O ×1 at 0.0000 0.0000 0.8260
O ×1 at 0.5000 0.5000 0.0966
F ×1 at 0.0000 0.0000 0.3934
F ×1 at 0.5000 0.5000 0.6197
Volume 77.6 Å³ per formula unit, formation energy -1542 kJ/mol

CeB3O6
Space group P2_1/c (No. 14), 40 atoms in the conventional cell
Cell: a = 4.208 Å, b = 11.664 Å, c = 7.213 Å, β = 91.39 °
Ce ×4 at 0.2178 0.8774 0.8832
B ×4 at 0.1919 0.9058 0.3747
B ×4 at 0.6876 0.8792 0.5760
B ×4 at 0.3259 0.1669 0.7867
O ×4 at 0.7449 0.9088 0.0620
O ×4 at 0.6539 0.1190 0.4495
O ×4 at 0.8430 0.8736 0.3914
O ×4 at 0.2192 0.2148 0.3030
O ×4 at 0.7950 0.9770 0.6857
O ×4 at 0.6717 0.3293 0.2620
Volume 88.5 Å³ per formula unit, formation energy -2993 kJ/mol


# Relaxed crystal structures (±0.03 eV per atom)

NaTa3O8
Space group Ibam (No. 72), 48 atoms in the conventional cell
Cell: a = 7.222 Å, b = 10.428 Å, c = 6.955 Å
Na ×4 at 0.5000 0.5000 0.7500; neighbours 8 O at 2.51–2.68 Å
Ta ×8 at 0.2410 0.7342 0.0000; neighbours 7 O at 1.91–2.29 Å
Ta ×4 at 0.0000 0.5000 0.7500; neighbours 8 O at 2.06 Å
O ×16 at 0.3057 0.8571 0.7951; neighbours 3 Ta at 1.97–2.29 Å, 1 Na at 2.68 Å
O ×8 at 0.0103 0.8271 0.5000; neighbours 2 Ta at 1.91–2.06 Å, 2 Na at 2.51 Å
O ×8 at 0.8832 0.5678 0.5000; neighbours 3 Ta at 1.95–2.06 Å
Volume 130.9 Å³ per formula unit, formation energy -36.19 eV per formula unit

---

K2MgCo2O4
Space group Cm (No. 8), 18 atoms in the conventional cell
Cell: a = 10.688 Å, b = 3.440 Å, c = 7.655 Å, β = 99.05 °
K ×2 at 0.5499 0.5000 0.6136; neighbours 7 O at 2.61–3.05 Å
K ×2 at 0.2416 0.0000 0.3671; neighbours 6 O at 2.67–3.27 Å
Mg ×2 at 0.2158 0.5000 0.9483; neighbours 4 O at 1.91–2.07 Å
Co ×2 at 0.4774 0.0000 0.1332; neighbours 3 O at 1.76–2.00 Å
Co ×2 at 0.3626 0.0000 0.7949; neighbours 4 O at 1.90–2.10 Å
O ×2 at 0.5347 0.0000 0.9059; neighbours 2 Co at 1.90–1.93 Å, 1 Mg at 1.91 Å, 2 K at 2.85 Å
O ×2 at 0.2925 0.0000 0.0362; neighbours 2 Mg at 1.98 Å, 2 Co at 2.00–2.10 Å, 1 K at 2.67 Å
O ×2 at 0.5465 0.0000 0.3571; neighbours 1 Co at 1.76 Å, 5 K at 2.61–3.27 Å
O ×2 at 0.2863 0.5000 0.7119; neighbours 2 Co at 1.97 Å, 1 Mg at 2.07 Å, 5 K at 3.03–3.12 Å
Volume 139.0 Å³ per formula unit, formation energy -14.30 eV per formula unit